Crystal structures (computed, machine-learned potential, ±5 kJ/mol per atom)

### Rb2TbAuCl6
Space group Fm-3m (No. 225), 40 atoms in the conventional cell
Cell: a = 10.597 Å
Rb ×8 at 0.7500 0.7500 0.7500
Tb ×4 at 0.5000 0.0000 0.5000
Au ×4 at 0.5000 0.0000 0.0000
Cl ×24 at 0.2468 0.5000 0.5000
Volume 297.5 Å³ per formula unit, formation energy -1853 kJ/mol

---

### Rb2Al2Sb2O7
Space group P-3m1 (No. 164), 13 atoms in the conventional cell
Cell: a = 5.660 Å, c = 8.320 Å
Rb ×2 at 0.6667 0.3333 0.9079
Al ×2 at 0.0000 0.0000 0.2950
Sb ×2 at 0.3333 0.6667 0.6531
O ×6 at 0.3365 0.1683 0.2186
O ×1 at 0.0000 0.0000 0.5000
Volume 230.8 Å³ per formula unit, formation energy -3055 kJ/mol

---

### Mg14YMn
Space group Amm2 (No. 38), 32 atoms in the conventional cell
Cell: a = 10.260 Å, b = 6.372 Å, c = 11.242 Å
Y ×2 at 0.5000 0.0000 0.6731
Mg ×2 at 0.0000 0.5000 0.6677
Mg ×2 at 0.0000 0.0000 0.6663
Mg ×4 at 0.5000 0.7427 0.4239
Mg ×4 at 0.0000 0.7537 0.4163
Mg ×8 at 0.2493 0.7484 0.5825
Mg ×4 at 0.2643 0.0000 0.3272
Mg ×4 at 0.2436 0.5000 0.3334
Mn ×2 at 0.5000 0.5000 0.6599
Volume 367.5 Å³ per formula unit, formation energy 33 kJ/mol

---

### ZrB2O5
Space group P2_1/c (No. 14), 32 atoms in the conventional cell
Cell: a = 4.385 Å, b = 6.904 Å, c = 8.950 Å, β = 90.96 °
Zr ×4 at 0.4982 0.1131 0.8290
B ×4 at 0.0365 0.4132 0.8344
B ×4 at 0.0265 0.7297 0.4229
O ×4 at 0.2861 0.5904 0.1789
O ×4 at 0.1950 0.3444 0.6930
O ×4 at 0.1704 0.8952 0.3497
O ×4 at 0.1534 0.2794 0.9468
O ×4 at 0.2671 0.5966 0.4677
Volume 67.7 Å³ per formula unit, formation energy -2421 kJ/mol

---

### HfCo
Space group Cmcm (No. 63), 8 atoms in the conventional cell
Cell: a = 3.160 Å, b = 9.573 Å, c = 4.171 Å
Hf ×4 at 0.0000 0.6418 0.2500
Co ×4 at 0.0000 0.9153 0.2500
Volume 31.5 Å³ per formula unit, formation energy -74 kJ/mol

---

### NdAlH6
Space group R-3m (No. 166), 24 atoms in the conventional cell
Cell: a = 6.320 Å, c = 6.107 Å
Nd ×3 at 0.0000 0.0000 0.5000
Al ×3 at 0.3333 0.6667 0.6667
H ×18 at 0.4266 0.2133 0.5122
Volume 70.4 Å³ per formula unit, formation energy -282 kJ/mol

---

### Bi4Te3N2
Space group P2_1/c (No. 14), 18 atoms in the conventional cell
Cell: a = 4.440 Å, b = 15.691 Å, c = 8.540 Å, β = 119.56 °
Bi ×4 at 0.8069 0.0613 0.8046
Bi ×4 at 0.6841 0.3541 0.7133
Te ×2 at 0.0000 0.5000 0.0000
Te ×4 at 0.6278 0.7193 0.6636
N ×4 at 0.7779 0.9345 0.9069
Volume 258.8 Å³ per formula unit, formation energy 315 kJ/mol

---

### Mg2Lu3Si3O12
Space group Ia-3d (No. 230), 160 atoms in the conventional cell
Cell: a = 11.916 Å
Lu ×24 at 0.1250 0.0000 0.2500
Mg ×16 at 0.0000 0.0000 0.0000
Si ×24 at 0.8750 0.5000 0.7500
O ×96 at 0.5911 0.6955 0.7882
Volume 211.5 Å³ per formula unit, formation energy -6670 kJ/mol

Crystal structures (±1.5 kcal/mol per atom)

### Li2Mo4O13
Space group P2_1 (No. 4), 114 atoms in the conventional cell
Cell: a = 8.197 Å, b = 21.199 Å, c = 8.569 Å, β = 96.18 °
Li ×2 at 0.1288 0.6852 0.0634; neighbours 6 O at 1.93–2.47 Å
Li ×2 at 0.4626 0.8688 0.3829; neighbours 4 O at 1.87–2.05 Å
Li ×2 at 0.7156 0.6855 0.0928; neighbours 5 O at 1.93–2.23 Å
Li ×2 at 0.7873 0.4970 0.7298; neighbours 5 O at 1.91–2.42 Å
Li ×2 at 0.0496 0.8696 0.4241; neighbours 5 O at 1.93–2.35 Å
Li ×2 at 0.6236 0.9953 0.2319; neighbours 5 O at 1.92–2.27 Å
Mo ×2 at 0.9373 0.0033 0.5642; neighbours 6 O at 1.71–2.36 Å
Mo ×2 at 0.0505 0.6982 0.4130; neighbours 6 O at 1.70–2.44 Å
Mo ×2 at 0.3987 0.6659 0.7611; neighbours 6 O at 1.71–2.57 Å
Mo ×2 at 0.8983 0.0017 0.9342; neighbours 6 O at 1.68–2.52 Å
Mo ×2 at 0.4547 0.5003 0.4188; neighbours 6 O at 1.69–2.36 Å
Mo ×2 at 0.1316 0.8671 0.0764; neighbours 6 O at 1.68–2.39 Å
Mo ×2 at 0.3855 0.8662 0.7394; neighbours 6 O at 1.69–2.31 Å
Mo ×2 at 0.2903 0.0014 0.9159; neighbours 6 O at 1.69–2.34 Å
Mo ×2 at 0.2071 0.1669 0.2561; neighbours 6 O at 1.70–2.56 Å
Mo ×2 at 0.4455 0.7005 0.3962; neighbours 6 O at 1.71–2.57 Å
Mo ×2 at 0.2235 0.3664 0.2774; neighbours 6 O at 1.69–2.46 Å
Mo ×2 at 0.2631 0.3643 0.9077; neighbours 6 O at 1.69–2.36 Å
O ×2 at 0.5757 0.6789 0.5858; neighbours 3 Mo at 1.90–2.21 Å
O ×2 at 0.7623 0.9820 0.7431; neighbours 4 Mo at 1.93–2.46 Å
O ×2 at 0.8599 0.2881 0.9411; neighbours 1 Mo at 1.68 Å, 1 Li at 2.18 Å
O ×2 at 0.2793 0.6854 0.9054; neighbours 1 Mo at 1.71 Å, 1 Li at 1.93 Å
O ×2 at 0.0952 0.3930 0.4143; neighbours 2 Mo at 1.75–2.36 Å, 1 Li at 1.98 Å
O ×2 at 0.2753 0.4888 0.5455; neighbours 2 Mo at 1.91–1.93 Å, 1 Li at 2.00 Å
O ×2 at 0.0654 0.5838 0.4378; neighbours 2 Mo at 1.71–2.44 Å
O ×2 at 0.4331 0.1829 0.7476; neighbours 1 Mo at 1.71 Å, 1 Li at 1.93 Å
O ×2 at 0.7764 0.7868 0.7092; neighbours 2 Mo at 1.69–2.56 Å
O ×2 at 0.3949 0.5853 0.7583; neighbours 1 Mo at 1.71 Å, 1 Li at 1.92 Å
O ×2 at 0.1069 0.9788 0.0489; neighbours 3 Mo at 1.94–2.39 Å, 1 Li at 2.04 Å
O ×2 at 0.4282 0.9895 0.0771; neighbours 1 Mo at 1.71 Å, 1 Li at 1.97 Å
O ×2 at 0.0821 0.1823 0.4243; neighbours 2 Mo at 1.88 Å
O ×2 at 0.4468 0.7812 0.4038; neighbours 1 Mo at 1.71 Å, 1 Li at 1.87 Å
O ×2 at 0.0819 0.1813 0.7506; neighbours 1 Mo at 1.72 Å, 2 Li at 2.02–2.47 Å
O ×2 at 0.7323 0.7846 0.0942; neighbours 1 Mo at 1.69 Å, 1 Li at 2.10 Å
O ×2 at 0.2286 0.4746 0.9288; neighbours 2 Mo at 1.75–2.36 Å, 1 Li at 1.98 Å
O ×2 at 0.6107 0.6833 0.8703; neighbours 2 Mo at 1.92–1.97 Å, 1 Li at 2.01 Å
O ×2 at 0.7536 0.3760 0.4219; neighbours 1 Mo at 1.71 Å, 1 Li at 1.98 Å
O ×2 at 0.6134 0.8882 0.2314; neighbours 1 Mo at 1.72 Å, 2 Li at 1.93–2.27 Å
O ×2 at 0.7298 0.3862 0.7659; neighbours 1 Mo at 1.72 Å, 2 Li at 1.95–2.42 Å
O ×2 at 0.7191 0.5806 0.1006; neighbours 1 Mo at 1.69 Å, 1 Li at 2.23 Å
O ×2 at 0.3884 0.3783 0.1085; neighbours 3 Mo at 1.93–2.16 Å
O ×2 at 0.8929 0.0808 0.9456; neighbours 1 Mo at 1.68 Å, 1 Li at 2.22 Å
O ×2 at 0.0642 0.9907 0.7629; neighbours 3 Mo at 1.92–2.16 Å
O ×2 at 0.5504 0.0795 0.6068; neighbours 2 Mo at 1.69–2.57 Å
O ×2 at 0.2356 0.6831 0.2860; neighbours 2 Mo at 1.91–1.99 Å, 1 Li at 2.01 Å
O ×2 at 0.7385 0.3918 0.0951; neighbours 3 Mo at 1.91–2.34 Å
O ×2 at 0.2044 0.0866 0.2520; neighbours 1 Mo at 1.70 Å, 1 Li at 1.91 Å
O ×2 at 0.5870 0.4748 0.2508; neighbours 3 Mo at 1.92–2.31 Å
O ×2 at 0.7317 0.1862 0.4284; neighbours 3 Mo at 1.90–2.22 Å
O ×2 at 0.0857 0.3834 0.0866; neighbours 4 Mo at 1.92–2.52 Å
O ×2 at 0.0523 0.7786 0.4191; neighbours 1 Mo at 1.70 Å, 1 Li at 1.93 Å
O ×2 at 0.4318 0.3895 0.3949; neighbours 3 Mo at 1.95–2.36 Å, 1 Li at 2.05 Å
O ×2 at 0.5962 0.2869 0.2420; neighbours 2 Mo at 1.69–2.57 Å
O ×2 at 0.0704 0.1886 0.0992; neighbours 1 Mo at 1.72 Å, 1 Li at 2.03 Å
O ×2 at 0.0491 0.3773 0.7980; neighbours 2 Mo at 1.92–1.93 Å, 1 Li at 1.99 Å
O ×2 at 0.9384 0.4806 0.5746; neighbours 1 Mo at 1.72 Å, 2 Li at 1.94–2.35 Å
O ×2 at 0.5960 0.4861 0.5770; neighbours 1 Mo at 1.71 Å, 1 Li at 1.95 Å
Volume 246.7 Å³ per formula unit, formation energy -909 kcal/mol

### Sm6Si4S17
Space group P-1 (No. 2), 54 atoms in the conventional cell
Cell: a = 8.810 Å, b = 9.740 Å, c = 14.011 Å, α = 82.06 °, β = 87.65 °, γ = 89.16 °
Sm ×2 at 0.9126 0.9200 0.8344; neighbours 9 S at 2.81–3.19 Å
Sm ×2 at 0.6642 0.5882 0.6590; neighbours 8 S at 2.83–3.23 Å
Sm ×2 at 0.0120 0.7649 0.4661; neighbours 9 S at 2.73–3.68 Å
Sm ×2 at 0.3640 0.0609 0.6780; neighbours 7 S at 2.76–2.93 Å
Sm ×2 at 0.4498 0.7385 0.0017; neighbours 8 S at 2.81–3.15 Å
Sm ×2 at 0.1043 0.3841 0.8144; neighbours 8 S at 2.82–3.13 Å
Si ×2 at 0.7685 0.5601 0.9014; neighbours 4 S at 2.08–2.13 Å
Si ×2 at 0.2480 0.0588 0.9221; neighbours 4 S at 2.11–2.13 Å
Si ×2 at 0.7199 0.9440 0.6077; neighbours 4 S at 2.09–2.14 Å
Si ×2 at 0.7493 0.4975 0.4163; neighbours 4 S at 2.09–2.14 Å
S ×2 at 0.4890 0.1547 0.3979; neighbours 1 Si at 2.10 Å, 2 Sm at 2.76–2.86 Å
S ×2 at 0.6989 0.6938 0.4590; neighbours 1 Si at 2.12 Å, 3 Sm at 2.85–2.91 Å
S ×2 at 0.6949 0.3623 0.5418; neighbours 1 Si at 2.09 Å, 2 Sm at 2.85–2.92 Å
S ×2 at 0.6577 0.9994 0.9423; neighbours 1 Si at 2.11 Å, 3 Sm at 2.81–3.15 Å
S ×2 at 0.9929 0.6262 0.8847; neighbours 1 Si at 2.08 Å, 2 Sm at 2.83–2.93 Å
S ×2 at 0.1088 0.2031 0.3420; neighbours 1 Si at 2.14 Å, 3 Sm at 2.87–2.91 Å
S ×2 at 0.9874 0.5060 0.3786; neighbours 1 Si at 2.14 Å, 4 Sm at 2.91–3.23 Å
S ×2 at 0.6463 0.4643 0.2901; neighbours 1 Si at 2.09 Å, 2 Sm at 2.83–2.90 Å
S ×2 at 0.3220 0.4832 0.9546; neighbours 1 Si at 2.13 Å, 3 Sm at 2.91–3.06 Å
S ×2 at 0.8169 0.0212 0.4689; neighbours 1 Si at 2.13 Å, 3 Sm at 2.86–3.01 Å
S ×2 at 0.6862 0.0868 0.7050; neighbours 1 Si at 2.09 Å, 3 Sm at 2.90–3.68 Å
S ×2 at 0.7492 0.3818 0.8303; neighbours 1 Si at 2.13 Å, 3 Sm at 2.99–3.13 Å
S ×2 at 0.3707 0.2799 0.1670; neighbours 1 Si at 2.12 Å, 3 Sm at 2.81–3.19 Å
S ×2 at 0.7463 0.1205 0.1495; neighbours 1 Si at 2.13 Å, 3 Sm at 2.93–3.04 Å
S ×2 at 0.9372 0.8572 0.2812; neighbours 4 Sm at 2.73–2.90 Å
S ×2 at 0.0359 0.1507 0.9517; neighbours 1 Si at 2.11 Å, 3 Sm at 2.82–3.19 Å
S ×2 at 0.6200 0.7858 0.1632; neighbours 1 Si at 2.12 Å, 3 Sm at 2.86–2.92 Å
Volume 594.9 Å³ per formula unit, formation energy -1059 kcal/mol

### LaYHg2
Space group Fm-3m (No. 225), 16 atoms in the conventional cell
Cell: a = 7.542 Å
La ×4 at 0.0000 0.0000 0.0000; neighbours 8 Hg at 3.27 Å, 6 Y at 3.77 Å
Y ×4 at 0.0000 0.0000 0.5000; neighbours 8 Hg at 3.27 Å, 6 La at 3.77 Å
Hg ×8 at 0.2500 0.2500 0.2500; neighbours 4 Y at 3.27 Å, 4 La at 3.27 Å
Volume 107.3 Å³ per formula unit, formation energy -57 kcal/mol
Same arrangement of atoms: Mg2LuSc, TcRhSi2, CaYbGa2, CePmZn2

### UNi5
Space group F-43m (No. 216), 24 atoms in the conventional cell
Cell: a = 6.748 Å
U ×4 at 0.7500 0.7500 0.2500; neighbours 16 Ni at 2.80–2.92 Å, 12 U at 4.77 Å
Ni ×4 at 0.5000 0.5000 0.5000; neighbours 12 Ni at 2.80 Å, 4 U at 2.92 Å
Ni ×16 at 0.8741 0.3741 0.3741; neighbours 9 Ni at 2.37–2.80 Å, 3 U at 2.80 Å
Volume 76.8 Å³ per formula unit, formation energy -42 kcal/mol

### MgNi4P4S4
Space group P1 (No. 1), 13 atoms in the conventional cell
Cell: a = 5.406 Å, b = 5.490 Å, c = 7.237 Å, α = 92.15 °, β = 96.28 °, γ = 90.06 °
Mg ×1 at 0.6200 0.7578 0.7587; neighbours 3 S at 2.44–2.56 Å
Ni ×1 at 0.9507 0.9974 0.0321; neighbours 2 P at 2.16–2.23 Å, 2 S at 2.21 Å
Ni ×1 at 0.5618 0.0006 0.4396; neighbours 3 P at 2.18–2.37 Å, 2 S at 2.21–2.30 Å
Ni ×1 at 0.4467 0.4935 0.0736; neighbours 3 P at 2.18–2.32 Å, 2 S at 2.23–2.29 Å
Ni ×1 at 0.0600 0.5020 0.4771; neighbours 2 P at 2.14–2.23 Å, 2 S at 2.19–2.23 Å
P ×1 at 0.4203 0.6150 0.3816; neighbours 1 S at 2.17 Å, 3 Ni at 2.23–2.32 Å
P ×1 at 0.0821 0.3505 0.9626; neighbours 1 S at 2.13 Å, 2 Ni at 2.16–2.18 Å
P ×1 at 0.9358 0.8673 0.5228; neighbours 1 S at 2.08 Å, 2 Ni at 2.14–2.18 Å
P ×1 at 0.5934 0.1181 0.1318; neighbours 1 S at 2.16 Å, 3 Ni at 2.23–2.37 Å
S ×1 at 0.6836 0.3879 0.5428; neighbours 1 P at 2.17 Å, 2 Ni at 2.23–2.30 Å, 1 Mg at 2.56 Å
S ×1 at 0.8393 0.6152 0.0656; neighbours 1 P at 2.13 Å, 2 Ni at 2.21–2.23 Å, 1 Mg at 2.55 Å
S ×1 at 0.1711 0.1241 0.4299; neighbours 1 P at 2.08 Å, 2 Ni at 2.19–2.21 Å
S ×1 at 0.3256 0.8729 0.9795; neighbours 1 P at 2.16 Å, 2 Ni at 2.21–2.29 Å, 1 Mg at 2.44 Å
Volume 213.4 Å³ per formula unit, formation energy -118 kcal/mol

### Th2Ag
Space group I4/mcm (No. 140), 12 atoms in the conventional cell
Cell: a = 7.576 Å, c = 5.779 Å
Th ×8 at 0.6559 0.8441 0.0000; neighbours 4 Ag at 3.21 Å, 11 Th at 3.34–4.05 Å
Ag ×4 at 0.0000 0.0000 0.7500; neighbours 2 Ag at 2.89 Å, 8 Th at 3.21 Å
Volume 82.9 Å³ per formula unit, formation energy -6 kcal/mol
Same arrangement of atoms: Zr2Ni, Ta2Co, Zr2Si, Hf2Ge

### Na6Zn4Nb20Si21S15O144
Space group P1 (No. 1), 210 atoms in the conventional cell
Cell: a = 8.751 Å, b = 15.122 Å, c = 22.244 Å, α = 89.57 °, β = 89.87 °, γ = 89.91 °
Na: neighbours 5 to 7 O at 2.26–3.04 Å
Nb: neighbours 6 O at 1.81–2.23 Å
Zn: neighbours 5 to 6 O at 1.88–2.33 Å
Si: neighbours 4 O at 1.55–1.70 Å
S: neighbours 4 O at 1.42–1.52 Å
O: neighbours 0 to 1 S at 1.42–1.52 Å, 0 to 1 Zn at 1.88–2.33 Å, 0 to 1 Na at 2.26–3.04 Å, 0 to 1 Si at 1.55–1.70 Å, 0 to 1 Nb at 1.81–2.23 Å
Volume 2943.6 Å³ per formula unit, formation energy -11908 kcal/mol

### TaSe2
Space group P6_3mc (No. 186), 12 atoms in the conventional cell
Cell: a = 3.431 Å, c = 25.380 Å
Ta ×2 at 0.6667 0.3333 0.3722; neighbours 6 Se at 2.59 Å
Ta ×2 at 0.6667 0.3333 0.1232; neighbours 6 Se at 2.59 Å
Se ×2 at 0.6667 0.3333 0.9379; neighbours 3 Ta at 2.59 Å
Se ×2 at 0.6667 0.3333 0.8065; neighbours 3 Ta at 2.59 Å
Se ×2 at 0.0000 0.0000 0.0574; neighbours 3 Ta at 2.59 Å
Se ×2 at 0.0000 0.0000 0.1888; neighbours 3 Ta at 2.59 Å
Volume 64.7 Å³ per formula unit, formation energy -65 kcal/mol